Crystal structures of Pb5P3O13 (computed, ±7 meV/atom)

a) P2_1/m, 300.8 Å³ per formula unit, energy above the lowest 0 meV/atom; a = 9.698 Å, b = 7.317 Å, c = 9.737 Å, β = 119.5 °
   P: 4 O at 1.52–1.56 Å
   Pb: 7 to 9 O at 2.14–3.02 Å
   O: 0 to 1 P at 1.52–1.56 Å, 3 Pb at 2.14–3.02 Å

b) P-1, 297.5 Å³ per formula unit, energy above the lowest 9 meV/atom; a = 7.310 Å, b = 9.679 Å, c = 9.691 Å, α = 119.8 °, β = 90.2 °, γ = 90.2 °
   P: 4 O at 1.53–1.55 Å
   Pb: 8 to 9 O at 2.36–3.04 Å
   O: 0 to 1 P at 1.53–1.55 Å, 3 to 6 Pb at 2.36–3.04 Å

* * *

Crystal structures of Pb5Zr2Ti3O15

A) P1, 440.2 Å³ per formula unit, relative energy 168 meV/atom; a = 5.387 Å, b = 5.432 Å, c = 15.449 Å, α = 96.9 °, β = 99.6 °, γ = 94.5 °
   Zr: 5 O at 1.95–2.12 Å
   Ti: 4 to 5 O at 1.76–2.03 Å
   Pb: 3 to 6 O at 2.20–3.01 Å
   O: 0 to 2 Zr at 1.95–2.12 Å, 0 to 2 Pb at 2.20–3.01 Å, 0 to 2 Ti at 1.76–2.03 Å

B) Pmm2, 334.9 Å³ per formula unit, relative energy 0 meV/atom; a = 3.989 Å, b = 19.755 Å, c = 4.249 Å
   Zr: 6 O at 1.96–2.29 Å
   Ti: 6 O at 1.74–2.51 Å
   Pb: 8 O at 2.44–2.92 Å
   O: 0 to 2 Zr at 1.96–2.29 Å, 2 to 4 Pb at 2.44–2.92 Å, 0 to 2 Ti at 1.74–2.51 Å